## Polymorphs of Cu11PdN4 (computed, machine-learned potential, ±10 kJ/mol)

a) P4/mmm, 224.2 Å³ per formula unit, relative energy 0.0 kJ/mol
   Cu: 2 N at 1.89–1.95 Å
   Pd: 2 N at 1.95 Å
   N: 4 to 6 Cu at 1.89–1.95 Å, 0 to 2 Pd at 1.95 Å
b) P4/mmm, 209.0 Å³ per formula unit, relative energy 548.0 kJ/mol
   Cu: 0 to 2 N at 1.76–2.04 Å, 4 to 8 Cu at 2.51–2.84 Å, 0 to 2 Pd at 2.70 Å
   Pd: 2 N at 1.91–1.93 Å, 8 Cu at 2.70 Å
   N: 0 to 2 Pd at 1.91–1.93 Å, 2 to 6 Cu at 1.76–2.04 Å
c) P4/mmm, 206.6 Å³ per formula unit, relative energy 541.1 kJ/mol
   Cu: 0 to 2 N at 1.80–1.90 Å, 4 to 8 Cu at 2.50–2.70 Å, 0 to 2 Pd at 2.68–2.74 Å
   Pd: 2 N at 1.89 Å, 12 Cu at 2.68–2.74 Å
   N: 2 to 4 Cu at 1.80–1.90 Å, 0 to 2 Pd at 1.89 Å

* * *

## Polymorphs of Cu12As4S13 (±7 meV/atom)

A) I-43m, 522.4 Å³ per formula unit, relative energy 0 meV/atom; a = 10.147 Å
   Cu: 3 to 4 S at 2.23–2.29 Å
   As: 3 S at 2.26 Å
   S: 3 to 6 Cu at 2.23–2.29 Å, 0 to 1 As at 2.26 Å
B) Cm, 521.9 Å³ per formula unit, relative energy 0 meV/atom; a = 10.138 Å, b = 14.378 Å, c = 8.766 Å, β = 125.2 °
   Cu: 3 to 4 S at 2.22–2.30 Å
   As: 3 S at 2.25 Å
   S: 3 to 6 Cu at 2.22–2.30 Å, 0 to 1 As at 2.25 Å